# Crystal structures (calculated, from a machine-learned potential, ±0.03 eV/atom)

### RbMg6BO8
Space group P1 (No. 1), 16 atoms in the conventional cell
Cell: a = 4.166 Å, b = 4.167 Å, c = 11.156 Å, α = 94.45 °, β = 95.66 °, γ = 90.94 °
Rb ×1 at 0.9085 0.9309 0.9596
Mg ×1 at 0.0187 0.0132 0.4734
Mg ×1 at 0.5161 0.5104 0.4757
Mg ×1 at 0.5667 0.0520 0.6613
Mg ×1 at 0.4742 0.9588 0.2759
Mg ×1 at 0.0681 0.5510 0.6619
Mg ×1 at 0.9533 0.4799 0.2760
B ×1 at 0.3363 0.3495 0.1415
O ×1 at 0.0704 0.0538 0.6734
O ×1 at 0.9757 0.9801 0.2969
O ×1 at 0.5704 0.5538 0.6710
O ×1 at 0.4646 0.4703 0.2734
O ×1 at 0.4728 0.0827 0.1029
O ×1 at 0.5198 0.0111 0.4771
O ×1 at 0.0674 0.4882 0.1029
O ×1 at 0.0170 0.5140 0.4773
Volume 192.1 Å³ per formula unit, formation energy -2.791 eV/atom

### Fe3O4F2
Space group Cm (No. 8), 36 atoms in the conventional cell
Cell: a = 8.996 Å, b = 6.304 Å, c = 7.422 Å, β = 116.35 °
Fe ×2 at 0.3233 0.0000 0.8504
Fe ×2 at 0.6600 0.0000 0.6551
Fe ×2 at 0.3485 0.0000 0.3172
Fe ×2 at 0.6598 0.0000 0.1807
Fe ×2 at 0.0030 0.0000 0.4957
Fe ×2 at 0.0060 0.0000 0.9992
O ×4 at 0.6644 0.3108 0.6688
O ×4 at 0.3473 0.3081 0.3412
O ×2 at 0.2254 0.0000 0.0365
O ×2 at 0.5745 0.0000 0.3747
O ×4 at 0.4871 0.1945 0.9925
F ×2 at 0.1104 0.0000 0.3000
F ×2 at 0.7645 0.0000 0.9587
F ×2 at 0.4326 0.0000 0.6253
F ×2 at 0.8946 0.0000 0.7016
Volume 94.3 Å³ per formula unit, formation energy -1.792 eV/atom

### CaCoNiP2O9
Space group Pnma (No. 62), 56 atoms in the conventional cell
Cell: a = 13.729 Å, b = 6.473 Å, c = 7.240 Å
Ca ×4 at 0.2831 0.7500 0.6341
Co ×4 at 0.3817 0.7500 0.1602
Ni ×4 at 0.5000 0.5000 0.5000
P ×4 at 0.4373 0.2500 0.1469
P ×4 at 0.1942 0.7500 0.1146
O ×8 at 0.8667 0.0555 0.9019
O ×4 at 0.9974 0.2500 0.1715
O ×4 at 0.4436 0.7500 0.3607
O ×4 at 0.2543 0.7500 0.2957
O ×8 at 0.8674 0.4357 0.3517
O ×4 at 0.7793 0.7500 0.5295
O ×4 at 0.9952 0.7500 0.4844
Volume 160.9 Å³ per formula unit, formation energy -2.222 eV/atom

### Li4Ni3V3Sb2O16
Space group P1 (No. 1), 28 atoms in the conventional cell
Cell: a = 5.824 Å, b = 5.845 Å, c = 9.518 Å, α = 89.85 °, β = 89.87 °, γ = 60.19 °
Li ×1 at 0.6626 0.6761 0.8891
Li ×1 at 0.0059 0.0016 0.9853
Li ×1 at 0.0015 0.9955 0.4995
Li ×1 at 0.3318 0.3399 0.4038
V ×1 at 0.3191 0.8385 0.2285
V ×1 at 0.8210 0.8119 0.2055
V ×1 at 0.1770 0.6490 0.7225
Ni ×1 at 0.8272 0.3445 0.2098
Ni ×1 at 0.1727 0.1717 0.7119
Ni ×1 at 0.6588 0.1722 0.7124
Sb ×1 at 0.6735 0.6589 0.4949
Sb ×1 at 0.3423 0.3189 0.9867
O ×1 at 0.3374 0.8292 0.5919
O ×1 at 0.5182 0.9613 0.3395
O ×1 at 0.6503 0.6979 0.1033
O ×1 at 0.0055 0.9876 0.3058
O ×1 at 0.0143 0.9743 0.7992
O ×1 at 0.8363 0.8293 0.5933
O ×1 at 0.5094 0.5335 0.3407
O ×1 at 0.9614 0.5343 0.3411
O ×1 at 0.1681 0.6610 0.1032
O ×1 at 0.8397 0.3246 0.5874
O ×1 at 0.0345 0.4926 0.8536
O ×1 at 0.4755 0.4933 0.8532
O ×1 at 0.3150 0.3742 0.6037
O ×1 at 0.1715 0.1583 0.0980
O ×1 at 0.4833 0.0358 0.8482
O ×1 at 0.6756 0.1548 0.0971
Volume 281.1 Å³ per formula unit, formation energy -2.031 eV/atom

* * *

# Crystal structures (±1.5 kcal/mol per atom)

### LiFe8B8O24
Space group P1 (No. 1), 41 atoms in the conventional cell
Cell: a = 5.159 Å, b = 8.933 Å, c = 9.979 Å, α = 89.05 °, β = 89.96 °, γ = 88.96 °
Li ×1; neighbours 4 O at 1.95–2.23 Å
Fe ×1; neighbours 5 O at 1.83–2.05 Å
Fe ×1; neighbours 5 O at 1.90–1.98 Å
Fe ×1; neighbours 5 O at 1.84–2.08 Å
Fe ×1; neighbours 5 O at 1.81–2.07 Å
Fe ×1; neighbours 5 O at 1.83–2.09 Å
Fe ×1; neighbours 5 O at 1.82–2.08 Å
Fe ×1; neighbours 5 O at 1.91–2.22 Å
Fe ×1; neighbours 5 O at 1.83–2.05 Å
B ×1; neighbours 3 O at 1.33–1.39 Å
B ×1; neighbours 3 O at 1.33–1.40 Å
B ×1; neighbours 3 O at 1.34–1.39 Å
B ×1; neighbours 3 O at 1.33–1.39 Å
B ×1; neighbours 3 O at 1.34–1.40 Å
B ×1; neighbours 3 O at 1.36–1.39 Å
B ×1; neighbours 3 O at 1.34–1.40 Å
B ×1; neighbours 3 O at 1.35–1.39 Å
O ×1; neighbours 1 B at 1.40 Å, 2 Fe at 1.97 Å
O ×1; neighbours 1 B at 1.35 Å, 1 Fe at 1.84 Å
O ×1; neighbours 1 B at 1.39 Å, 2 Fe at 1.96–2.05 Å
O ×1; neighbours 1 B at 1.39 Å, 2 Fe at 1.94–2.02 Å
O ×1; neighbours 1 B at 1.34 Å, 1 Fe at 1.91 Å, 1 Li at 1.96 Å
O ×1; neighbours 1 B at 1.39 Å, 2 Fe at 1.93–1.98 Å
O ×1; neighbours 1 B at 1.33 Å, 1 Fe at 1.83 Å
O ×1; neighbours 1 B at 1.40 Å, 2 Fe at 1.94–2.08 Å, 1 Li at 2.23 Å
O ×1; neighbours 1 B at 1.39 Å, 2 Fe at 1.93–2.01 Å
O ×1; neighbours 1 B at 1.39 Å, 2 Fe at 1.97–2.07 Å
O ×1; neighbours 1 B at 1.36 Å, 1 Fe at 1.90 Å, 1 Li at 1.95 Å
O ×1; neighbours 1 B at 1.40 Å, 2 Fe at 1.98 Å
O ×1; neighbours 1 B at 1.38 Å, 2 Fe at 1.97–2.03 Å
O ×1; neighbours 1 B at 1.33 Å, 1 Fe at 1.83 Å
O ×1; neighbours 1 B at 1.38 Å, 2 Fe at 1.96–2.09 Å
O ×1; neighbours 1 B at 1.37 Å, 2 Fe at 1.98–2.01 Å
O ×1; neighbours 1 B at 1.34 Å, 1 Fe at 1.81 Å
O ×1; neighbours 1 B at 1.39 Å, 2 Fe at 1.91–2.08 Å
O ×1; neighbours 1 B at 1.39 Å, 2 Fe at 1.96–2.05 Å
O ×1; neighbours 1 B at 1.34 Å, 1 Fe at 1.83 Å
O ×1; neighbours 1 B at 1.37 Å, 2 Fe at 1.91–2.06 Å
O ×1; neighbours 1 B at 1.39 Å, 2 Fe at 1.97–2.22 Å, 1 Li at 2.01 Å
O ×1; neighbours 1 B at 1.33 Å, 1 Fe at 1.82 Å
O ×1; neighbours 1 B at 1.39 Å, 2 Fe at 1.98–2.00 Å
Volume 459.7 Å³ per formula unit, formation energy −1996 kcal/mol

### U2Cu3Al
Space group P6_3/mmc (No. 194), 12 atoms in the conventional cell
Cell: a = 5.401 Å, c = 7.886 Å
U ×4; neighbours 4 U at 2.70–3.36 Å, 9 Cu at 3.00–3.02 Å, 3 Al at 3.18 Å
Al ×2; neighbours 6 Cu at 2.54 Å, 6 U at 3.18 Å
Cu ×6; neighbours 2 Al at 2.54 Å, 4 Cu at 2.62–2.78 Å, 6 U at 3.00–3.02 Å
Volume 99.6 Å³ per formula unit, formation energy −11 kcal/mol
Same arrangement of atoms: U2Mn3Si, U2Cr3Si

### Rb2MnV2Cl2O6
Space group Iba2 (No. 45), 52 atoms in the conventional cell
Cell: a = 5.361 Å, b = 17.663 Å, c = 10.245 Å
Rb ×8; neighbours 7 O at 2.86–3.57 Å, 4 Cl at 3.29–3.52 Å
Mn ×4; neighbours 2 O at 2.07 Å, 4 Cl at 2.52–2.68 Å
V ×8; neighbours 4 O at 1.62–1.80 Å
Cl ×4; neighbours 2 Mn at 2.52–2.60 Å, 4 Rb at 3.45–3.52 Å
Cl ×4; neighbours 2 Mn at 2.68 Å, 4 Rb at 3.29–3.48 Å
O ×8; neighbours 2 V at 1.79–1.80 Å, 2 Rb at 2.86–3.51 Å
O ×8; neighbours 1 V at 1.67 Å, 1 Mn at 2.07 Å, 2 Rb at 3.30–3.57 Å
O ×8; neighbours 1 V at 1.62 Å, 3 Rb at 2.97–3.20 Å
Volume 242.5 Å³ per formula unit, formation energy −692 kcal/mol

### Ag2FeSiS4
Space group Pc (No. 7), 16 atoms in the conventional cell
Cell: a = 6.413 Å, b = 6.610 Å, c = 10.060 Å, β = 129.00 °
Fe ×2; neighbours 4 S at 2.33–2.37 Å
Si ×2; neighbours 4 S at 2.12 Å
Ag ×2; neighbours 4 S at 2.51–2.56 Å
Ag ×2; neighbours 4 S at 2.53–2.59 Å
S ×2; neighbours 1 Si at 2.13 Å, 1 Fe at 2.34 Å, 2 Ag at 2.53 Å
S ×2; neighbours 1 Si at 2.12 Å, 1 Fe at 2.37 Å, 2 Ag at 2.55 Å
S ×2; neighbours 1 Si at 2.13 Å, 1 Fe at 2.33 Å, 2 Ag at 2.53–2.55 Å
S ×2; neighbours 1 Si at 2.13 Å, 1 Fe at 2.37 Å, 2 Ag at 2.51–2.59 Å
Volume 165.7 Å³ per formula unit, formation energy −96 kcal/mol

### Sm3Bi14Te24
Space group P1 (No. 1), 41 atoms in the conventional cell
Cell: a = 8.071 Å, b = 8.392 Å, c = 21.402 Å, α = 96.81 °, β = 98.04 °, γ = 108.73 °
Sm ×1; neighbours 8 Te at 3.09–3.53 Å, 2 Bi at 4.20–4.25 Å, 2 Sm at 4.39–4.66 Å
Sm ×1; neighbours 8 Te at 3.09–3.40 Å, 2 Bi at 3.97–4.32 Å, 1 Sm at 4.66 Å
Sm ×1; neighbours 8 Te at 3.14–3.41 Å, 3 Bi at 4.03–4.32 Å, 1 Sm at 4.39 Å
Bi ×1; neighbours 6 Te at 3.01–3.53 Å
Bi ×1; neighbours 6 Te at 3.03–3.45 Å, 1 Sm at 3.97 Å
Bi ×1; neighbours 6 Te at 2.99–3.51 Å, 1 Sm at 4.32 Å
Bi ×1; neighbours 6 Te at 2.98–3.37 Å, 1 Sm at 4.32 Å
Bi ×1; neighbours 6 Te at 3.06–3.36 Å
Bi ×1; neighbours 6 Te at 2.95–3.48 Å
Bi ×1; neighbours 5 Te at 2.95–3.36 Å, 1 Sm at 4.20 Å
Bi ×1; neighbours 6 Te at 3.01–3.35 Å, 1 Sm at 4.23 Å
Bi ×1; neighbours 6 Te at 2.98–3.39 Å
Bi ×1; neighbours 5 Te at 2.94–3.51 Å
Bi ×1; neighbours 6 Te at 3.04–3.42 Å
Bi ×1; neighbours 6 Te at 2.99–3.57 Å
Bi ×1; neighbours 6 Te at 3.03–3.30 Å, 2 Sm at 4.03–4.25 Å
Bi ×1; neighbours 5 Te at 2.94–3.47 Å
Te ×1; neighbours 3 Bi at 3.02–3.36 Å, 2 Sm at 3.33–3.53 Å
Te ×1; neighbours 2 Bi at 3.03–3.37 Å, 2 Sm at 3.09–3.14 Å
Te ×1; neighbours 1 Bi at 3.04 Å, 3 Sm at 3.12–3.40 Å
Te ×1; neighbours 4 Bi at 3.00–3.19 Å
Te ×1; neighbours 5 Bi at 2.98–3.57 Å, 1 Sm at 3.39 Å
Te ×1; neighbours 3 Bi at 2.99–3.13 Å
Te ×1; neighbours 4 Bi at 2.95–3.32 Å, 1 Sm at 3.29 Å
Te ×1; neighbours 4 Bi at 3.02–3.47 Å, 1 Sm at 3.41 Å
Te ×1; neighbours 2 Bi at 3.04–3.26 Å, 2 Sm at 3.14–3.28 Å
Te ×1; neighbours 4 Bi at 3.08–3.45 Å, 1 Sm at 3.11 Å
Te ×1; neighbours 4 Bi at 3.02–3.42 Å
Te ×1; neighbours 4 Bi at 2.94–3.29 Å
Te ×1; neighbours 3 Bi at 3.01–3.24 Å, 1 Sm at 3.14 Å
Te ×1; neighbours 4 Bi at 2.94–3.39 Å
Te ×1; neighbours 4 Bi at 3.01–3.53 Å
Te ×1; neighbours 3 Bi at 2.98–3.36 Å
Te ×1; neighbours 4 Bi at 3.05–3.41 Å, 1 Sm at 3.18 Å
Te ×1; neighbours 3 Bi at 3.03–3.51 Å, 2 Sm at 3.31–3.34 Å
Te ×1; neighbours 2 Bi at 2.95–3.30 Å, 2 Sm at 3.09–3.23 Å
Te ×1; neighbours 3 Bi at 3.07–3.23 Å, 2 Sm at 3.19–3.33 Å
Te ×1; neighbours 6 Bi at 3.16–3.51 Å
Te ×1; neighbours 3 Bi at 2.99–3.35 Å, 1 Sm at 3.14 Å
Te ×1; neighbours 4 Bi at 3.00–3.35 Å
Te ×1; neighbours 2 Bi at 3.00–3.10 Å, 2 Sm at 3.19–3.36 Å
Volume 1338.5 Å³ per formula unit, formation energy −339 kcal/mol

### Li2NbO3
Space group C2/m (No. 12), 12 atoms in the conventional cell
Cell: a = 5.470 Å, b = 2.894 Å, c = 8.097 Å, β = 99.59 °
Li ×4; neighbours 4 O at 1.91–2.08 Å
Nb ×2; neighbours 6 O at 2.02–2.11 Å, 2 Nb at 2.89 Å
O ×4; neighbours 3 Nb at 2.02–2.11 Å, 1 Li at 2.08 Å
O ×2; neighbours 6 Li at 1.91–1.95 Å
Volume 63.2 Å³ per formula unit, formation energy −300 kcal/mol

### NdTl3
Space group Pm-3m (No. 221), 4 atoms in the conventional cell
Cell: a = 4.698 Å
Nd ×1; neighbours 12 Tl at 3.32 Å, 6 Nd at 4.70 Å
Tl ×3; neighbours 8 Tl at 3.32 Å, 4 Nd at 3.32 Å
Volume 103.7 Å³ per formula unit, formation energy −45 kcal/mol
Same arrangement of atoms: ThPb3, NbCo3, DySn3, TmRu3

### K2HgSbF6
Space group P1 (No. 1), 10 atoms in the conventional cell
Cell: a = 4.600 Å, b = 6.067 Å, c = 6.797 Å, α = 90.23 °, β = 91.65 °, γ = 92.79 °
K ×1; neighbours 7 F at 2.56–3.22 Å
K ×1; neighbours 6 F at 2.56–2.74 Å
Hg ×1; neighbours 2 F at 2.30 Å
Sb ×1; neighbours 5 F at 1.95–2.10 Å
F ×1; neighbours 1 Sb at 2.06 Å, 2 K at 2.56–2.71 Å
F ×1; neighbours 1 Sb at 2.07 Å, 2 K at 2.61–2.73 Å
F ×1; neighbours 1 Sb at 2.10 Å, 2 K at 2.56–2.65 Å
F ×1; neighbours 1 Sb at 1.95 Å, 2 K at 2.56–2.69 Å
F ×1; neighbours 2 Hg at 2.30 Å, 3 K at 2.74–3.22 Å
F ×1; neighbours 1 Sb at 2.08 Å, 2 K at 2.65–2.68 Å
Volume 189.4 Å³ per formula unit, formation energy −534 kcal/mol